## Median bond lengths in relaxed crystals (computed, machine-learned potential)

- Li(I)–N: neighbours 2, average length, median 1.93 Å, average length, middle 80% 1.90–2.18 Å, crystals 13, example Na5LiN2
- Li(I)–N: neighbours 3, average length, median 2.09 Å, average length, middle 80% 2.03–2.15 Å, crystals 9, example NaLi5N2
- Li(I)–N: neighbours 4, average length, median 2.15 Å, average length, middle 80% 2.10–2.25 Å, crystals 13, example LiMgN

| bond | neighbours | average length, median (Å) | average length, middle 80% (Å) | crystals | example |
| --- | --- | --- | --- | --- | --- |
| Mn(I)–N | 2 | 1.94 | 1.93–1.94 | 4 | Li9Mn3N4 |

- Li–Te: neighbours 4, average length, median 2.73 Å, average length, middle 80% 2.69–3.08 Å, crystals 7, example Li2Te
- Li–Te: neighbours 6, average length, median 3.01 Å, average length, middle 80% 2.94–3.11 Å, crystals 8, example LiMnTe2

| bond | neighbours | average length, median (Å) | average length, middle 80% (Å) | crystals | example |
| --- | --- | --- | --- | --- | --- |
| V(V)–F | 5 | 1.72 | 1.71–1.72 | 7 | VF5 |
| V(V)–F | 6 | 1.77 | 1.76–1.80 | 17 | LiVF6 |